## TlSmO2 polymorphs (calculated, ±0.6 kcal/mol)

A) P6_3/mmc, 69.8 Å³ per formula unit, energy above the lowest 0.0 kcal/mol; a = 3.560 Å, c = 12.708 Å
   Sm (0.000, 0.000, 0.500): 6 O at 2.34 Å
   Tl (0.667, 0.333, 0.250): 6 O at 2.91 Å
   O (0.667, 0.333, 0.912): 3 Sm at 2.34 Å, 3 Tl at 2.91 Å
B) R-3m, 69.9 Å³ per formula unit, energy above the lowest 0.2 kcal/mol; a = 3.562 Å, c = 19.093 Å
   Sm (0.333, 0.667, 0.167): 6 O at 2.34 Å
   Tl (0.000, 0.000, 0.000): 6 O at 2.91 Å
   O (0.000, 0.000, 0.225): 3 Sm at 2.34 Å, 3 Tl at 2.91 Å


## TlSr2Co2AlO7 polymorphs (±7 meV/atom)

a) P1, 170.2 Å³ per formula unit, energy above the lowest 37 meV/atom; a = 3.870 Å, b = 3.938 Å, c = 11.264 Å, α = 85.1 °, β = 84.9 °, γ = 86.9 °
   Sr: 9 O at 2.50–3.17 Å
   Al: 4 O at 1.84 Å
   Tl: 4 O at 2.08–2.33 Å
   Co: 5 O at 1.93–2.12 Å
   O: 0 to 1 Al at 1.84 Å, 0 to 2 Co at 1.93–2.12 Å, 2 to 4 Sr at 2.50–3.17 Å, 0 to 2 Tl at 2.08–2.33 Å

b) P1, 174.2 Å³ per formula unit, energy above the lowest 0 meV/atom; a = 3.987 Å, b = 3.999 Å, c = 11.040 Å, α = 89.9 °, β = 81.8 °, γ = 89.9 °
   Sr: 9 O at 2.50–3.22 Å
   Al: 4 O at 1.75–1.82 Å
   Tl: 4 O at 2.07–2.31 Å
   Co: 5 to 6 O at 1.93–2.54 Å
   O: 0 to 1 Al at 1.75–1.82 Å, 0 to 3 Co at 1.93–2.54 Å, 2 to 4 Sr at 2.50–3.22 Å, 0 to 2 Tl at 2.07–2.31 Å